Crystal structures (calculated, ±0.05 eV per atom)

AgTl3
Space group Pm-3m (No. 221), 4 atoms in the conventional cell
Cell: a = 4.600 Å
Tl ×3 at 0.0000 0.5000 0.5000; neighbours 8 Tl at 3.25 Å, 4 Ag at 3.25 Å
Ag ×1 at 0.0000 0.0000 0.0000; neighbours 12 Tl at 3.25 Å
Volume 97.3 Å³ per formula unit, formation energy 0.43 eV per formula unit

Tm2AgTl
Space group Fm-3m (No. 225), 16 atoms in the conventional cell
Cell: a = 7.287 Å
Tm ×8 at 0.7500 0.2500 0.2500; neighbours 4 Ag at 3.16 Å, 4 Tl at 3.16 Å, 6 Tm at 3.64 Å
Tl ×4 at 0.5000 0.5000 0.5000; neighbours 8 Tm at 3.16 Å
Ag ×4 at 0.0000 0.0000 0.0000; neighbours 8 Tm at 3.16 Å
Volume 96.7 Å³ per formula unit, formation energy -1.61 eV per formula unit

TmAg2
Space group I4/mmm (No. 139), 6 atoms in the conventional cell
Cell: a = 3.634 Å, c = 9.133 Å
Tm ×2 at 0.0000 0.0000 0.0000; neighbours 10 Ag at 3.01 Å, 4 Tm at 3.63 Å
Ag ×4 at 0.5000 0.5000 0.8290; neighbours 5 Ag at 2.95–3.12 Å, 5 Tm at 3.01 Å
Volume 60.3 Å³ per formula unit, formation energy -0.91 eV per formula unit